Crystal structures (calculated, machine-learned potential, ±1.2 kcal/mol per atom)

### Ba3SbAs
Space group Imm2 (No. 44), 10 atoms in the conventional cell
Cell: a = 4.916 Å, b = 6.538 Å, c = 15.682 Å
Ba ×2 at 0.0000 0.0000 0.4121; neighbours 2 As at 3.26 Å, 2 Sb at 3.42 Å, 11 Ba at 4.31–5.35 Å
Ba ×2 at 0.5000 0.5000 0.1919; neighbours 2 As at 3.33 Å, 2 Sb at 3.47 Å, 12 Ba at 4.39–5.35 Å
Ba ×2 at 0.5000 0.5000 0.4992; neighbours 2 As at 3.36 Å, 2 Sb at 3.42 Å, 11 Ba at 4.31–5.09 Å
Sb ×2 at 0.0000 0.5000 0.3477; neighbours 6 Ba at 3.42–3.47 Å
As ×2 at 0.5000 0.0000 0.5487; neighbours 6 Ba at 3.26–3.36 Å
Volume 252.0 Å³ per formula unit, formation energy -127 kcal/mol

### Ba2As2Se5
Space group P2_1 (No. 4), 36 atoms in the conventional cell
Cell: a = 9.449 Å, b = 12.313 Å, c = 10.003 Å, β = 117.76 °
Ba ×2 at 0.3250 0.0700 0.6559; neighbours 9 Se at 3.26–3.68 Å
Ba ×2 at 0.8298 0.0651 0.6460; neighbours 9 Se at 3.25–4.07 Å
Ba ×2 at 0.0816 0.2196 0.1590; neighbours 9 Se at 3.28–3.51 Å
Ba ×2 at 0.5777 0.2274 0.1431; neighbours 9 Se at 3.24–4.01 Å
As ×2 at 0.7269 0.3770 0.7472; neighbours 3 Se at 2.40–2.55 Å, 1 As at 2.79 Å
As ×2 at 0.7180 0.4901 0.0057; neighbours 3 Se at 2.36–2.40 Å
As ×2 at 0.9003 0.9161 0.2614; neighbours 3 Se at 2.38–2.50 Å
As ×2 at 0.4641 0.2999 0.4880; neighbours 3 Se at 2.35–2.42 Å, 1 As at 2.79 Å
Se ×2 at 0.1656 0.8339 0.4313; neighbours 2 As at 2.49 Å, 3 Ba at 3.40–4.01 Å
Se ×2 at 0.0052 0.4482 0.9262; neighbours 2 As at 2.46–2.55 Å, 3 Ba at 3.45–4.07 Å
Se ×2 at 0.5511 0.6172 0.6079; neighbours 1 As at 2.42 Å, 4 Ba at 3.36–3.51 Å
Se ×2 at 0.1998 0.1706 0.8978; neighbours 1 As at 2.40 Å, 4 Ba at 3.33–3.47 Å
Se ×2 at 0.1282 0.8962 0.7621; neighbours 1 As at 2.39 Å, 4 Ba at 3.24–3.32 Å
Se ×2 at 0.3835 0.3956 0.2600; neighbours 1 As at 2.36 Å, 4 Ba at 3.28–3.34 Å
Se ×2 at 0.7125 0.2084 0.8607; neighbours 1 As at 2.40 Å, 4 Ba at 3.34–3.68 Å
Se ×2 at 0.0636 0.5930 0.6309; neighbours 1 As at 2.38 Å, 4 Ba at 3.38–3.49 Å
Se ×2 at 0.7611 0.8173 0.4728; neighbours 1 As at 2.35 Å, 3 Ba at 3.26–3.48 Å
Se ×2 at 0.4576 0.4799 0.9827; neighbours 1 As at 2.36 Å, 3 Ba at 3.25–3.44 Å
Volume 257.5 Å³ per formula unit, formation energy -253 kcal/mol

### Ba4SiAs4
Space group P-43n (No. 218), 72 atoms in the conventional cell
Cell: a = 13.270 Å
Ba ×8 at 0.6447 0.6447 0.6447; neighbours 1 Si at 3.32 Å, 6 As at 3.38 Å, 9 Ba at 4.24–4.66 Å
Ba ×24 at 0.4048 0.3679 0.1447; neighbours 1 Si at 3.31 Å, 6 As at 3.33–3.41 Å, 10 Ba at 4.24–5.20 Å
Si ×2 at 0.5000 0.5000 0.5000; neighbours 4 As at 2.40 Å, 4 Ba at 3.32 Å
Si ×6 at 0.2500 0.5000 0.0000; neighbours 4 As at 2.41 Å, 4 Ba at 3.31 Å
As ×24 at 0.1031 0.3483 0.6125; neighbours 1 Si at 2.41 Å, 6 Ba at 3.33–3.41 Å
As ×8 at 0.8957 0.8957 0.8957; neighbours 1 Si at 2.40 Å, 6 Ba at 3.35–3.39 Å
Volume 292.1 Å³ per formula unit, formation energy -248 kcal/mol

### Ba4TiAs4
Space group P-43n (No. 218), 72 atoms in the conventional cell
Cell: a = 13.409 Å
Ba ×8 at 0.6481 0.6481 0.6481; neighbours 6 As at 3.34–3.51 Å, 1 Ti at 3.44 Å, 9 Ba at 4.24–4.75 Å
Ba ×24 at 0.4069 0.3635 0.1480; neighbours 6 As at 3.30–3.53 Å, 1 Ti at 3.42 Å, 9 Ba at 4.24–4.75 Å
Ti ×2 at 0.5000 0.5000 0.5000; neighbours 4 As at 2.48 Å, 4 Ba at 3.44 Å
Ti ×6 at 0.2500 0.5000 0.0000; neighbours 4 As at 2.48 Å, 4 Ba at 3.42 Å
As ×24 at 0.1056 0.3519 0.6128; neighbours 1 Ti at 2.48 Å, 6 Ba at 3.30–3.53 Å
As ×8 at 0.8934 0.8934 0.8934; neighbours 1 Ti at 2.48 Å, 6 Ba at 3.32–3.51 Å
Volume 301.4 Å³ per formula unit, formation energy -267 kcal/mol

### BaZn2As2
Space group I4/mmm (No. 139), 10 atoms in the conventional cell
Cell: a = 4.100 Å, c = 13.484 Å
Ba ×2 at 0.5000 0.5000 0.5000; neighbours 8 As at 3.43 Å, 8 Zn at 3.95 Å, 4 Ba at 4.10 Å
Zn ×4 at 0.5000 0.0000 0.7500; neighbours 4 As at 2.56 Å, 4 Zn at 2.90 Å, 4 Ba at 3.95 Å
As ×4 at 0.0000 0.0000 0.6360; neighbours 4 Zn at 2.56 Å, 4 Ba at 3.43 Å
Volume 113.4 Å³ per formula unit, formation energy -95 kcal/mol

### Ba3Zn2As4
Space group C2/m (No. 12), 18 atoms in the conventional cell
Cell: a = 16.776 Å, b = 4.459 Å, c = 7.173 Å, β = 113.10 °
Ba ×4 at 0.8562 0.0000 0.4170; neighbours 8 As at 3.31–3.90 Å, 3 Zn at 3.41–3.51 Å, 7 Ba at 3.92–4.73 Å
Ba ×2 at 0.5000 0.5000 0.0000; neighbours 6 As at 3.19–3.25 Å, 4 Zn at 3.72 Å, 6 Ba at 3.92–4.52 Å
Zn ×4 at 0.6708 0.0000 0.9627; neighbours 4 As at 2.57–2.66 Å, 5 Ba at 3.41–3.72 Å
As ×4 at 0.7937 0.0000 0.8325; neighbours 3 Zn at 2.57–2.61 Å, 5 Ba at 3.19–3.90 Å
As ×4 at 0.5104 0.0000 0.6806; neighbours 1 As at 2.47 Å, 1 Zn at 2.66 Å, 6 Ba at 3.25–3.42 Å
Volume 246.8 Å³ per formula unit, formation energy -216 kcal/mol

### Be3H9C5As3NO13
Space group C2/c (No. 15), 272 atoms in the conventional cell
Cell: a = 26.363 Å, b = 4.873 Å, c = 23.613 Å, β = 118.97 °
Be ×8 at 0.0693 0.0416 0.2395; neighbours 4 O at 1.59–1.63 Å
Be ×8 at 0.1741 0.9994 0.4318; neighbours 4 O at 1.59–1.75 Å
Be ×8 at 0.2553 0.7580 0.6803; neighbours 4 O at 1.57–1.71 Å
As ×8 at 0.6808 0.7568 0.2497; neighbours 4 O at 1.65–1.74 Å
As ×8 at 0.0495 0.1760 0.3450; neighbours 4 O at 1.65–1.71 Å
As ×8 at 0.2618 0.0132 0.5713; neighbours 4 O at 1.65–1.76 Å
H ×8 at 0.0165 0.6226 0.3457; neighbours 1 O at 0.99 Å
H ×8 at 0.8362 0.7147 0.4700; neighbours 1 N at 1.04 Å
H ×8 at 0.1325 0.7029 0.2791; neighbours 1 O at 0.99 Å
H ×8 at 0.0781 0.5943 0.2816; neighbours 1 O at 0.98 Å
H ×8 at 0.8448 0.8915 0.3825; neighbours 1 C at 1.08 Å
H ×8 at 0.9168 0.6758 0.3550; neighbours 1 C at 1.08 Å
H ×8 at 0.9719 0.2683 0.4175; neighbours 1 C at 1.08 Å
H ×8 at 0.9555 0.0916 0.5078; neighbours 1 C at 1.08 Å
H ×8 at 0.8832 0.3354 0.5296; neighbours 1 C at 1.08 Å
C ×8 at 0.8712 0.7167 0.4082; neighbours 1 H at 1.08 Å, 1 N at 1.34 Å, 1 C at 1.38 Å
C ×8 at 0.9107 0.5941 0.3938; neighbours 1 H at 1.08 Å, 2 C at 1.38 Å
C ×8 at 0.9414 0.3658 0.4294; neighbours 1 H at 1.08 Å, 2 C at 1.39 Å
C ×8 at 0.9323 0.2671 0.4789; neighbours 1 H at 1.08 Å, 2 C at 1.38 Å
C ×8 at 0.8926 0.3976 0.4918; neighbours 1 H at 1.08 Å, 1 N at 1.34 Å, 1 C at 1.38 Å
N ×8 at 0.8640 0.6167 0.4569; neighbours 1 H at 1.04 Å, 2 C at 1.34 Å
O ×8 at 0.6847 0.0897 0.2695; neighbours 1 Be at 1.63 Å, 1 As at 1.68 Å
O ×8 at 0.7044 0.6984 0.1975; neighbours 1 Be at 1.59 Å, 1 As at 1.65 Å
O ×8 at 0.7274 0.5794 0.3197; neighbours 1 Be at 1.71 Å, 1 As at 1.74 Å
O ×8 at 0.6124 0.6531 0.2155; neighbours 1 Be at 1.59 Å, 1 As at 1.66 Å
O ×8 at 0.0616 0.2736 0.2847; neighbours 1 Be at 1.63 Å, 1 As at 1.67 Å
O ×8 at 0.0298 0.4570 0.3733; neighbours 1 H at 0.99 Å, 1 As at 1.71 Å
O ×8 at 0.9941 0.9529 0.3191; neighbours 1 Be at 1.63 Å, 1 As at 1.68 Å
O ×8 at 0.1061 0.0419 0.4081; neighbours 1 Be at 1.61 Å, 1 As at 1.65 Å
O ×8 at 0.6947 0.7064 0.3858; neighbours 1 Be at 1.75 Å, 1 As at 1.76 Å
O ×8 at 0.1906 0.6832 0.4371; neighbours 1 Be at 1.59 Å, 1 As at 1.66 Å
O ×8 at 0.2055 0.1351 0.5035; neighbours 1 Be at 1.62 Å, 1 As at 1.68 Å
O ×8 at 0.2299 0.8662 0.6090; neighbours 1 Be at 1.57 Å, 1 As at 1.65 Å
O ×8 at 0.0980 0.7657 0.2819; neighbours 2 H at 0.98 Å, 1 Be at 1.63 Å
Volume 331.7 Å³ per formula unit, formation energy -913 kcal/mol

### CaBeAsO5
Space group P2_1/c (No. 14), 32 atoms in the conventional cell
Cell: a = 4.891 Å, b = 7.809 Å, c = 10.055 Å, β = 90.01 °
Ca ×4 at 0.9989 0.3856 0.8307; neighbours 8 O at 2.38–2.70 Å
Be ×4 at 0.5631 0.0831 0.8372; neighbours 4 O at 1.60–1.64 Å
As ×4 at 0.4801 0.2251 0.5789; neighbours 4 O at 1.66–1.69 Å
O ×4 at 0.2433 0.0849 0.5337; neighbours 1 As at 1.66 Å, 2 Ca at 2.38 Å
O ×4 at 0.6744 0.2101 0.9513; neighbours 1 Be at 1.61 Å, 1 As at 1.68 Å, 1 Ca at 2.42 Å
O ×4 at 0.6962 0.1527 0.6980; neighbours 1 Be at 1.64 Å, 1 As at 1.69 Å, 2 Ca at 2.58–2.70 Å
O ×4 at 0.3163 0.3936 0.6470; neighbours 1 Be at 1.60 Å, 1 As at 1.69 Å, 1 Ca at 2.41 Å
O ×4 at 0.2314 0.0939 0.8162; neighbours 1 Be at 1.64 Å, 2 Ca at 2.47–2.55 Å
Volume 96.0 Å³ per formula unit, formation energy -426 kcal/mol